Polymorphs of Mg30HfSnO32 (calculated, ±40 kJ/mol)

a) P4/mmm, 614.9 Å³ per formula unit, energy above the lowest 0.0 kJ/mol
   Hf: 6 O at 2.19–2.27 Å
   Mg: 6 O at 1.96–2.18 Å
   Sn: 6 O at 2.29 Å
   O: 5 to 6 Mg at 1.96–2.18 Å, 0 to 1 Sn at 2.29 Å, 0 to 1 Hf at 2.19–2.27 Å
b) P4/mmm, 621.4 Å³ per formula unit, energy above the lowest 20.2 kJ/mol
   Hf: 6 O at 2.00–2.22 Å
   Mg: 6 O at 1.93–2.23 Å
   Sn: 6 O at 2.26–2.33 Å
   O: 4 to 6 Mg at 1.93–2.23 Å, 0 to 1 Sn at 2.26–2.33 Å, 0 to 1 Hf at 2.00–2.22 Å